Relaxed crystal structures (calculated, from a machine-learned potential, ±5 kJ/mol per atom)

K2Ni3Se4
Space group Fddd (No. 70), 72 atoms in the conventional cell, origin choice 2
Cell: a = 5.985 Å, b = 10.434 Å, c = 26.196 Å
K ×16 at 0.3750 0.8750 0.2990; neighbours 8 Se at 3.46–3.51 Å
Ni ×8 at 0.8750 0.8750 0.3750; neighbours 4 Se at 2.33 Å
Ni ×16 at 0.3750 0.3750 0.1259; neighbours 4 Se at 2.32 Å
Se ×32 at 0.3799 0.7085 0.9342; neighbours 3 Ni at 2.32 Å, 4 K at 3.46–3.51 Å
Volume 204.5 Å³ per formula unit, formation energy -665 kJ/mol

---

SrMg14Sn
Space group P-6m2 (No. 187), 16 atoms in the conventional cell
Cell: a = 6.556 Å, c = 10.462 Å
Sr ×1 at 0.6667 0.3333 0.5000; neighbours 12 Mg at 3.28–3.36 Å
Mg ×3 at 0.6562 0.8281 0.0000; neighbours 10 Mg at 3.13–3.38 Å, 2 Sn at 3.28 Å
Mg ×3 at 0.6802 0.8401 0.5000; neighbours 10 Mg at 3.14–3.41 Å, 2 Sr at 3.28 Å
Mg ×6 at 0.8365 0.1635 0.2370; neighbours 10 Mg at 3.13–3.34 Å, 1 Sn at 3.14 Å, 1 Sr at 3.36 Å
Mg ×2 at 0.3333 0.6667 0.2592; neighbours 12 Mg at 3.20–3.29 Å
Sn ×1 at 0.6667 0.3333 0.0000; neighbours 12 Mg at 3.14–3.28 Å
Volume 389.4 Å³ per formula unit, formation energy 19 kJ/mol
Same arrangement of atoms: LiMg14W, Mg14CoCd, LiCaMg14, KMg14Ni

---

K3Zr2SO6F9
Space group C2/m (No. 12), 84 atoms in the conventional cell
Cell: a = 11.530 Å, b = 10.445 Å, c = 11.718 Å, β = 118.24 °
K ×4 at 0.6853 0.0000 0.2152; neighbours 5 F at 2.61–3.07 Å, 4 O at 2.80–3.54 Å
K ×4 at 0.3338 0.0000 0.2174; neighbours 6 F at 2.65–3.35 Å, 3 O at 2.68–2.74 Å
K ×4 at 0.5000 0.2872 0.5000; neighbours 2 F at 2.71 Å, 6 O at 2.76–2.99 Å
Zr ×8 at 0.9370 0.8292 0.1128; neighbours 7 F at 1.96–2.19 Å, 1 O at 2.36 Å
S ×4 at 0.2089 0.5000 0.5188; neighbours 4 O at 1.46–1.50 Å
O ×4 at 0.5886 0.0000 0.3941; neighbours 1 S at 1.46 Å, 2 K at 2.68–2.80 Å
O ×8 at 0.2935 0.1151 0.4055; neighbours 1 S at 1.50 Å, 2 K at 2.74–2.76 Å
O ×4 at 0.3267 0.5000 0.5015; neighbours 1 S at 1.47 Å, 3 K at 2.96–2.99 Å
O ×8 at 0.6060 0.7137 0.3247; neighbours 1 Zr at 2.36 Å, 2 K at 2.84–3.54 Å
F ×4 at 0.3141 0.5000 0.0381; neighbours 2 Zr at 2.19 Å, 2 K at 2.65–3.07 Å
F ×4 at 0.2500 0.2500 0.0000; neighbours 2 Zr at 2.09 Å
F ×8 at 0.3711 0.3327 0.2412; neighbours 1 Zr at 1.98 Å, 2 K at 2.67–2.71 Å
F ×4 at 0.4648 0.5000 0.8004; neighbours 2 Zr at 2.10 Å, 1 K at 3.35 Å
F ×8 at 0.4765 0.1453 0.1269; neighbours 1 Zr at 1.96 Å, 2 K at 2.61–2.79 Å
F ×8 at 0.8924 0.8392 0.9132; neighbours 2 Zr at 2.13–2.15 Å, 1 K at 2.86 Å
Volume 310.8 Å³ per formula unit, formation energy -5366 kJ/mol